## J5Co19P12 in P-62m (No. 189): J = Tb, Ho, Er and Tm (calculated, ±5 kJ/mol per atom)

compound: Tb5Co19P12, Ho5Co19P12, Er5Co19P12, Tm5Co19P12
a (Å): 11.996, 11.961, 11.945, 11.932
c (Å): 3.665, 3.647, 3.639, 3.632
J–P distance (Å): 2.81, 2.80, 2.79, 2.78
energy of formation (kJ/mol): -3143, -3182, -3194, -3182

## E5Ga3 in P6_3/mcm (No. 193): E = Ti, Zr and Hf (±0.05 eV/atom)

compound  a (Å)  c (Å)  volume per formula unit (Å³)  formation energy (eV/atom)
Ti5Ga3    7.587  5.323  132.7                         -0.446
Zr5Ga3    8.077  5.713  161.4                         -0.576
Hf5Ga3    7.960  5.680  155.8                         -0.527

## Er5M3 in P6_3/mcm (No. 193): M = Ga, In and Tl (±0.05 eV per atom)

compound,a (Å),c (Å),energy of formation (eV per formula unit)
Er5Ga3,8.481,6.339,-4.51
Er5In3,8.914,6.412,-3.90
Er5Tl3,8.875,6.492,-3.79

## M5In3 in P6_3/mcm (No. 193): M = Ho, Er, Tm and Lu (±1.2 kcal/mol per atom)

compound  a (Å)  c (Å)  M–In distance (Å)  formation energy (kcal/mol)
Ho5In3    8.954  6.422  3.12               -91
Er5In3    8.914  6.412  3.11               -90
Tm5In3    8.887  6.395  3.10               -89
Lu5In3    8.792  6.350  3.07               -85